## Relaxed crystal structure (computed, machine-learned potential, ±0.05 eV/atom)

Zr8Pd3Ag
Space group P4/mmm (No. 123), 12 atoms in the conventional cell
Cell: a = 3.289 Å, c = 22.162 Å
Zr ×2 at 0.5000 0.5000 0.0855; neighbours 4 Ag at 3.00 Å, 9 Zr at 3.10–3.79 Å, 1 Pd at 3.75 Å
Zr ×2 at 0.0000 0.0000 0.3314; neighbours 5 Pd at 2.88–3.74 Å, 9 Zr at 3.09–3.40 Å
Zr ×2 at 0.5000 0.5000 0.5766; neighbours 5 Pd at 2.88–3.74 Å, 9 Zr at 3.09–3.39 Å
Zr ×2 at 0.0000 0.0000 0.8220; neighbours 4 Pd at 2.88 Å, 9 Zr at 3.10–3.40 Å, 1 Ag at 3.95 Å
Ag ×1 at 0.0000 0.0000 0.0000; neighbours 10 Zr at 3.00–3.95 Å, 4 Ag at 3.29 Å
Pd ×2 at 0.5000 0.5000 0.2545; neighbours 10 Zr at 2.88–3.75 Å, 4 Pd at 3.29 Å
Pd ×1 at 0.0000 0.0000 0.5000; neighbours 10 Zr at 2.88–3.74 Å, 4 Pd at 3.29 Å
Volume 239.7 Å³ per formula unit, formation energy −0.402 eV/atom


## Relaxed crystal structure (±5 kJ/mol per atom)

LiMg6Nb
Space group P-6m2 (No. 187), 8 atoms in the conventional cell
Cell: a = 6.238 Å, c = 4.944 Å
Li ×1 at 0.0000 0.0000 0.5000; neighbours 12 Mg at 3.06–3.12 Å
Mg ×3 at 0.5078 0.4922 0.5000; neighbours 8 Mg at 2.97–3.26 Å, 2 Nb at 3.01 Å, 2 Li at 3.12 Å
Mg ×3 at 0.1669 0.8331 0.0000; neighbours 2 Li at 3.06 Å, 8 Mg at 3.08–3.12 Å, 2 Nb at 3.12 Å
Nb ×1 at 0.6667 0.3333 0.0000; neighbours 12 Mg at 3.01–3.12 Å
Volume 166.7 Å³ per formula unit, formation energy 92 kJ/mol
Same arrangement of atoms: LiMg6Hf, SrMg6W, NaMg6V, SrMg6Mo